Polymorphs of Li32Mn5Cr11O48 (calculated, from a machine-learned potential, ±15 kcal/mol)

a) P1, 789.3 Å³ per formula unit, relative energy 0.0 kcal/mol
   Li: 6 O at 1.99–2.22 Å
   Mn: 6 O at 1.88–1.92 Å
   Cr: 6 O at 1.83–1.96 Å
   O: 1 to 2 Cr at 1.83–1.96 Å, 0 to 1 Mn at 1.88–1.92 Å, 4 Li at 1.99–2.22 Å
b) C2, 789.2 Å³ per formula unit, relative energy 0.0 kcal/mol
   Li: 6 O at 1.99–2.23 Å
   Mn: 6 O at 1.88–1.91 Å
   Cr: 6 O at 1.84–1.96 Å
   O: 1 to 2 Cr at 1.84–1.96 Å, 0 to 1 Mn at 1.88–1.91 Å, 4 Li at 1.99–2.23 Å


Polymorphs of MgMn3CrO8 (±8 kJ/mol)

a) Cm, 139.6 Å³ per formula unit, energy above the lowest 0.0 kJ/mol; a = 10.123 Å, b = 5.716 Å, c = 5.790 Å, β = 123.6 °
   Mg: 4 O at 1.95–1.99 Å
   Mn: 6 O at 1.86–2.19 Å, 0 to 1 Mn at 2.79 Å
   Cr: 6 O at 1.96–2.00 Å
   O: 2 to 3 Mn at 1.86–2.19 Å, 0 to 1 Cr at 1.96–2.00 Å, 0 to 1 Mg at 1.95–1.99 Å
b) R-3m, 134.7 Å³ per formula unit, energy above the lowest 55.4 kJ/mol; a = 5.783 Å, c = 13.955 Å
   Mg: 6 O at 2.08 Å
   Mn: 6 O at 1.92 Å
   Cr: 6 O at 2.00 Å
   O: 2 to 3 Mn at 1.92 Å, 0 to 1 Cr at 2.00 Å, 0 to 1 Mg at 2.08 Å


Polymorphs of Li4Mn3Cr2O10 (±7 meV/atom)

A) P1, 175.4 Å³ per formula unit, energy above the lowest 1 meV/atom; a = 4.945 Å, b = 5.180 Å, c = 7.668 Å, α = 71.2 °, β = 71.3 °, γ = 79.5 °
   Li: 4 to 6 O at 1.93–2.39 Å
   Mn: 6 O at 1.82–2.18 Å
   Cr: 6 O at 1.89–2.06 Å
   O: 0 to 3 Mn at 1.82–2.18 Å, 1 to 2 Cr at 1.89–2.06 Å, 1 to 4 Li at 1.93–2.39 Å

B) P1, 173.8 Å³ per formula unit, energy above the lowest 0 meV/atom; a = 5.022 Å, b = 5.098 Å, c = 7.609 Å, α = 108.7 °, β = 102.0 °, γ = 100.6 °
   Li: 5 to 6 O at 1.94–2.45 Å
   Mn: 6 O at 1.84–2.18 Å
   Cr: 6 O at 1.90–2.07 Å
   O: 0 to 3 Mn at 1.84–2.18 Å, 1 to 2 Cr at 1.90–2.07 Å, 1 to 4 Li at 1.94–2.45 Å


Crystal structure (±3 kJ/mol per atom)

Mn5CrO12
Space group C2/m (No. 12), 36 atoms in the conventional cell
Cell: a = 4.939 Å, b = 8.591 Å, c = 9.031 Å, β = 90.08 °
Mn ×4; neighbours 6 O at 1.90 Å
Mn ×4; neighbours 6 O at 1.90 Å
Mn ×2; neighbours 6 O at 1.90 Å
Cr ×2; neighbours 6 O at 1.90 Å
O ×8; neighbours 2 Mn at 1.90 Å, 1 Cr at 1.92 Å
O ×8; neighbours 3 Mn at 1.90 Å
O ×4; neighbours 3 Mn at 1.90 Å
O ×4; neighbours 1 Cr at 1.90 Å, 2 Mn at 1.91 Å
Volume 191.6 Å³ per formula unit, formation energy -3081 kJ/mol


Polymorphs of MnCrP2O8 (±1.9 kcal/mol)

a) P2_1/m, 129.3 Å³ per formula unit, energy above the lowest 0.0 kcal/mol
   Mn: 6 O at 1.83–2.21 Å
   Cr: 6 O at 1.93–2.05 Å
   P: 4 O at 1.50–1.57 Å
   O: 1 P at 1.50–1.57 Å, 0 to 1 Cr at 1.93–2.05 Å, 0 to 1 Mn at 1.83–2.21 Å
b) P1, 137.3 Å³ per formula unit, energy above the lowest 14.2 kcal/mol
   Mn: 6 O at 1.84–2.23 Å
   Cr: 6 O at 1.88–2.11 Å
   P: 4 O at 1.48–1.58 Å
   O: 1 P at 1.48–1.58 Å, 0 to 1 Mn at 1.84–2.23 Å, 0 to 2 Cr at 1.88–2.11 Å


Crystal structure (±0.05 eV/atom)

CrMn
Space group Cmmm (No. 65), 4 atoms in the conventional cell
Cell: a = 2.865 Å, b = 4.063 Å, c = 4.039 Å
Mn ×2 at 0.5000 0.0000 0.5000
Cr ×2 at 0.5000 0.5000 0.0000
Volume 23.5 Å³ per formula unit, formation energy 0.059 eV/atom


Polymorphs of Li4MnCrO6 (±1.9 kcal/mol)

1) C2/c, 98.4 Å³ per formula unit, relative energy 0.2 kcal/mol; a = 4.950 Å, b = 8.455 Å, c = 9.525 Å, β = 99.1 °
   Li: 6 O at 2.01–2.24 Å
   Mn: 6 O at 1.88–1.91 Å
   Cr: 6 O at 1.85–1.95 Å
   O: 1 Mn at 1.88–1.91 Å, 1 Cr at 1.85–1.95 Å, 4 Li at 2.01–2.24 Å
2) P1, 98.4 Å³ per formula unit, relative energy 0.0 kcal/mol; a = 4.897 Å, b = 8.539 Å, c = 9.545 Å, α = 98.5 °, β = 94.4 °, γ = 90.2 °
   Li: 6 O at 1.98–2.21 Å
   Mn: 6 O at 1.88–1.93 Å, 0 to 1 Mn at 2.81 Å
   Cr: 6 O at 1.83–1.98 Å
   O: 0 to 2 Mn at 1.88–1.93 Å, 0 to 2 Cr at 1.83–1.98 Å, 4 Li at 1.98–2.21 Å
3) C2, 98.4 Å³ per formula unit, relative energy 0.2 kcal/mol; a = 4.948 Å, b = 8.457 Å, c = 18.907 Å, β = 95.8 °
   Li: 6 O at 2.01–2.24 Å
   Mn: 6 O at 1.88–1.92 Å
   Cr: 6 O at 1.85–1.95 Å
   O: 1 Mn at 1.88–1.92 Å, 1 Cr at 1.85–1.95 Å, 4 Li at 2.01–2.24 Å
4) P1, 98.3 Å³ per formula unit, relative energy 0.4 kcal/mol; a = 4.938 Å, b = 8.464 Å, c = 9.550 Å, α = 81.9 °, β = 84.6 °, γ = 89.8 °
   Li: 6 O at 1.97–2.22 Å
   Mn: 6 O at 1.88–1.92 Å
   Cr: 6 O at 1.85–1.96 Å
   O: 0 to 2 Mn at 1.88–1.92 Å, 0 to 2 Cr at 1.85–1.96 Å, 4 Li at 1.97–2.22 Å


Polymorphs of Li8Mn3CrP6O24 (±30 kJ/mol)

a) P1, 461.3 Å³ per formula unit, relative energy 20.6 kJ/mol; a = 8.234 Å, b = 8.347 Å, c = 9.033 Å, α = 62.6 °, β = 63.7 °, γ = 60.8 °
   Li: 3 to 4 O at 1.89–2.38 Å
   Mn: 6 O at 1.89–2.32 Å
   Cr: 6 O at 1.92–2.09 Å
   P: 4 O at 1.48–1.58 Å
   O: 1 P at 1.48–1.58 Å, 0 to 1 Mn at 1.89–2.32 Å, 0 to 2 Li at 1.89–2.38 Å, 0 to 1 Cr at 1.92–2.09 Å

b) P1, 464.6 Å³ per formula unit, relative energy 0.0 kJ/mol; a = 8.240 Å, b = 8.286 Å, c = 9.136 Å, α = 116.2 °, β = 90.8 °, γ = 119.6 °
   Li: 4 O at 1.86–2.48 Å
   Mn: 6 O at 1.90–2.29 Å
   Cr: 6 O at 1.95–2.03 Å
   P: 4 O at 1.49–1.58 Å
   O: 1 P at 1.49–1.58 Å, 0 to 2 Li at 1.86–2.48 Å, 0 to 1 Cr at 1.95–2.03 Å, 0 to 1 Mn at 1.90–2.29 Å